## Polymorphs of Ti3N2O3 (calculated, ±1.2 kcal/mol)

1) Cm, 90.3 Å³ per formula unit, relative energy 0.0 kcal/mol; a = 9.652 Å, b = 3.825 Å, c = 9.779 Å, β = 90.5 °
   Ti: 2 to 4 O at 1.82–2.17 Å, 2 to 4 N at 1.96–2.10 Å
   N: 4 Ti at 1.96–2.10 Å
   O: 3 to 4 Ti at 1.82–2.17 Å
2) Cmc2_1, 91.2 Å³ per formula unit, relative energy 9.1 kcal/mol; a = 3.757 Å, b = 9.815 Å, c = 9.894 Å
   Ti: 2 to 3 N at 1.85–2.17 Å, 3 to 4 O at 1.90–2.33 Å, 0 to 1 Ti at 2.84 Å
   N: 3 to 4 Ti at 1.85–2.17 Å
   O: 3 to 4 Ti at 1.90–2.33 Å
3) Cmcm, 90.5 Å³ per formula unit, relative energy 0.9 kcal/mol; a = 3.821 Å, b = 9.702 Å, c = 9.769 Å
   Ti: 3 to 4 O at 1.93–2.17 Å, 2 to 3 N at 1.98–2.04 Å
   N: 4 Ti at 1.98–2.04 Å
   O: 3 to 4 Ti at 1.93–2.17 Å
4) Cm, 90.8 Å³ per formula unit, relative energy 5.0 kcal/mol; a = 9.762 Å, b = 3.787 Å, c = 9.829 Å, β = 90.7 °
   Ti: 3 to 4 O at 1.88–2.27 Å, 2 to 3 N at 1.86–2.14 Å, 0 to 1 Ti at 2.85 Å
   N: 3 to 4 Ti at 1.86–2.14 Å
   O: 3 to 4 Ti at 1.88–2.27 Å